# Crystal structures (computed, ±0.03 eV/atom)

### K2ErTiP3O12
Space group P2_13 (No. 198), 76 atoms in the conventional cell
Cell: a = 10.093 Å
K ×4 at 0.0486 0.5486 0.9514; neighbours 12 O at 2.92–3.51 Å
K ×4 at 0.1751 0.8249 0.3249; neighbours 9 O at 2.76–3.08 Å
Er ×4 at 0.1717 0.1717 0.1717; neighbours 6 O at 2.21 Å
Ti ×4 at 0.1065 0.3935 0.6065; neighbours 6 O at 1.93 Å
P ×12 at 0.0017 0.6997 0.6360; neighbours 4 O at 1.51–1.55 Å
O ×12 at 0.0285 0.5998 0.2730; neighbours 1 P at 1.52 Å, 1 Er at 2.22 Å, 2 K at 2.76–3.29 Å
O ×12 at 0.0093 0.5493 0.6649; neighbours 1 P at 1.55 Å, 1 Ti at 1.95 Å, 1 K at 2.92 Å
O ×12 at 0.0468 0.2637 0.7341; neighbours 1 P at 1.54 Å, 1 Ti at 1.93 Å, 2 K at 3.02–3.08 Å
O ×12 at 0.0983 0.3651 0.2422; neighbours 1 P at 1.51 Å, 1 Er at 2.21 Å, 2 K at 2.87–3.51 Å
Volume 257.0 Å³ per formula unit, formation energy −2.973 eV/atom
Same arrangement of atoms: K2YTiP3O12

### KErS2O8
Space group P2_1/c (No. 14), 48 atoms in the conventional cell
Cell: a = 5.405 Å, b = 13.245 Å, c = 9.967 Å, β = 119.91 °
K ×4 at 0.4215 0.0874 0.6680; neighbours 10 O at 2.58–3.34 Å
Er ×4 at 0.9102 0.3517 0.6966; neighbours 8 O at 2.24–2.51 Å
S ×4 at 0.1661 0.1152 0.9247; neighbours 4 O at 1.47 Å
S ×4 at 0.6411 0.3388 0.8984; neighbours 4 O at 1.46–1.49 Å
O ×4 at 0.0612 0.0363 0.8047; neighbours 1 S at 1.47 Å, 1 Er at 2.45 Å, 2 K at 2.96–3.09 Å
O ×4 at 0.9919 0.3845 0.5003; neighbours 1 S at 1.47 Å, 1 Er at 2.25 Å, 1 K at 3.23 Å
O ×4 at 0.4646 0.0945 0.0399; neighbours 1 S at 1.47 Å, 1 Er at 2.24 Å
O ×4 at 0.1473 0.2141 0.8539; neighbours 1 S at 1.47 Å, 1 Er at 2.33 Å, 1 K at 3.34 Å
O ×4 at 0.5808 0.2318 0.2729; neighbours 1 S at 1.46 Å, 1 Er at 2.51 Å, 1 K at 2.58 Å
O ×4 at 0.7395 0.2904 0.0480; neighbours 1 S at 1.46 Å, 1 Er at 2.29 Å, 1 K at 3.01 Å
O ×4 at 0.3857 0.0999 0.3610; neighbours 1 S at 1.48 Å, 1 Er at 2.35 Å, 2 K at 2.76–2.97 Å
O ×4 at 0.8674 0.0929 0.4074; neighbours 1 S at 1.49 Å, 1 Er at 2.34 Å, 2 K at 2.75–2.82 Å
Volume 154.6 Å³ per formula unit, formation energy −2.383 eV/atom

### K3ErS3O12
Space group Pc (No. 7), 76 atoms in the conventional cell
Cell: a = 9.138 Å, b = 14.581 Å, c = 8.928 Å, β = 111.04 °
K ×2 at 0.2642 0.4444 0.7446; neighbours 9 O at 2.61–3.53 Å
K ×2 at 0.6680 0.4875 0.5405; neighbours 9 O at 2.70–3.47 Å
K ×2 at 0.1522 0.0132 0.5280; neighbours 9 O at 2.60–3.30 Å
K ×2 at 0.7692 0.9254 0.2039; neighbours 10 O at 2.68–3.42 Å
K ×2 at 0.3168 0.2633 0.4538; neighbours 8 O at 2.66–3.26 Å
K ×2 at 0.7940 0.2641 0.4181; neighbours 9 O at 2.69–3.30 Å
Er ×2 at 0.9981 0.6747 0.4997; neighbours 8 O at 2.24–2.55 Å
Er ×2 at 0.4893 0.8550 0.4586; neighbours 8 O at 2.21–2.46 Å
S ×2 at 0.4151 0.3472 0.1582; neighbours 4 O at 1.46–1.49 Å
S ×2 at 0.1526 0.8061 0.2779; neighbours 4 O at 1.46–1.49 Å
S ×2 at 0.5038 0.0473 0.3349; neighbours 4 O at 1.45–1.49 Å
S ×2 at 0.6558 0.6899 0.2941; neighbours 4 O at 1.45–1.49 Å
S ×2 at 0.9884 0.4475 0.3480; neighbours 4 O at 1.46–1.49 Å
S ×2 at 0.9135 0.8464 0.6426; neighbours 4 O at 1.46–1.49 Å
O ×2 at 0.5107 0.3572 0.3281; neighbours 1 S at 1.46 Å, 3 K at 2.70–2.78 Å
O ×2 at 0.4079 0.4317 0.0691; neighbours 1 S at 1.46 Å, 3 K at 2.72–2.99 Å
O ×2 at 0.2548 0.3202 0.1489; neighbours 1 S at 1.49 Å, 1 Er at 2.24 Å, 2 K at 2.70–3.53 Å
O ×2 at 0.4798 0.2724 0.0880; neighbours 1 S at 1.48 Å, 1 Er at 2.21 Å, 1 K at 3.30 Å
O ×2 at 0.2190 0.8558 0.4322; neighbours 1 S at 1.48 Å, 1 Er at 2.40 Å, 1 K at 2.60 Å
O ×2 at 0.2864 0.7997 0.2204; neighbours 1 S at 1.49 Å, 1 Er at 2.40 Å, 2 K at 2.66–3.22 Å
O ×2 at 0.1051 0.7136 0.3076; neighbours 1 S at 1.47 Å, 1 Er at 2.33 Å, 1 K at 2.89 Å
O ×2 at 0.0215 0.8542 0.1605; neighbours 1 S at 1.46 Å, 3 K at 2.68–2.96 Å
O ×2 at 0.3623 1.0000 0.3400; neighbours 1 S at 1.48 Å, 1 Er at 2.46 Å, 2 K at 2.76–2.98 Å
O ×2 at 0.4872 0.0579 0.1658; neighbours 1 S at 1.47 Å, 1 Er at 2.25 Å, 2 K at 3.04–3.14 Å
O ×2 at 0.6344 0.9817 0.4118; neighbours 1 S at 1.49 Å, 1 Er at 2.40 Å, 2 K at 2.70–2.80 Å
O ×2 at 0.5330 0.1342 0.4196; neighbours 1 S at 1.45 Å, 3 K at 2.82–3.05 Å
O ×2 at 0.7506 0.8451 0.6391; neighbours 1 S at 1.48 Å, 1 Er at 2.36 Å, 2 K at 2.86–3.39 Å
O ×2 at 0.9889 0.9320 0.7145; neighbours 1 S at 1.46 Å, 3 K at 2.78–2.87 Å
O ×2 at 0.9973 0.7651 0.7330; neighbours 1 S at 1.48 Å, 1 Er at 2.47 Å, 2 K at 2.91–2.93 Å
O ×2 at 0.9181 0.8341 0.4790; neighbours 1 S at 1.49 Å, 1 Er at 2.42 Å, 2 K at 2.69–3.30 Å
O ×2 at 0.7345 0.6586 0.4624; neighbours 1 S at 1.49 Å, 1 Er at 2.32 Å, 1 K at 2.72 Å
O ×2 at 0.7811 0.6914 0.2253; neighbours 1 S at 1.48 Å, 1 Er at 2.55 Å, 3 K at 2.86–3.42 Å
O ×2 at 0.5960 0.7844 0.2936; neighbours 1 S at 1.48 Å, 1 Er at 2.28 Å, 2 K at 2.88–3.26 Å
O ×2 at 0.5281 0.6288 0.2063; neighbours 1 S at 1.45 Å, 4 K at 2.77–3.47 Å
O ×2 at 0.0903 0.3827 0.4624; neighbours 1 S at 1.46 Å, 3 K at 2.61–3.12 Å
O ×2 at 0.9990 0.4344 0.1869; neighbours 1 S at 1.49 Å, 1 Er at 2.30 Å, 2 K at 2.89–3.05 Å
O ×2 at 0.8256 0.4389 0.3367; neighbours 1 S at 1.46 Å, 3 K at 2.69–2.79 Å
O ×2 at 0.0441 0.5427 0.3958; neighbours 1 S at 1.49 Å, 1 Er at 2.24 Å, 2 K at 2.80–3.36 Å
Volume 277.6 Å³ per formula unit, formation energy −2.296 eV/atom

### K2ErSbO7
Space group P1 (No. 1), 22 atoms in the conventional cell
Cell: a = 7.139 Å, b = 7.476 Å, c = 7.684 Å, α = 68.08 °, β = 70.14 °, γ = 69.26 °
K ×1 at 0.4733 0.4485 0.4987; neighbours 10 O at 2.62–3.52 Å
K ×1 at 0.0533 0.0557 0.0455; neighbours 10 O at 2.57–3.55 Å
K ×1 at 0.5722 0.5222 0.9330; neighbours 9 O at 2.56–3.31 Å
K ×1 at 0.5419 0.0525 0.9403; neighbours 7 O at 2.60–3.48 Å
Er ×1 at 0.9648 0.5039 0.4612; neighbours 8 O at 2.15–2.86 Å
Er ×1 at 0.0061 0.0053 0.5621; neighbours 8 O at 2.25–2.46 Å
Sb ×1 at 0.0590 0.5711 0.9893; neighbours 5 O at 1.83–2.45 Å
Sb ×1 at 0.5062 0.9669 0.4711; neighbours 6 O at 1.89–2.05 Å
O ×1 at 0.8320 0.4541 0.1739; neighbours 1 O at 1.52 Å, 1 Sb at 1.98 Å, 3 K at 2.84–3.18 Å, 1 Er at 2.86 Å
O ×1 at 0.2882 0.9146 0.7152; neighbours 1 Sb at 2.00 Å, 1 Er at 2.44 Å, 3 K at 2.87–3.48 Å
O ×1 at 0.8919 0.7921 0.8473; neighbours 1 Sb at 1.87 Å, 1 Er at 2.26 Å, 3 K at 2.63–3.55 Å
O ×1 at 0.6566 0.6977 0.4949; neighbours 1 Sb at 1.89 Å, 1 Er at 2.15 Å, 2 K at 2.62–3.05 Å
O ×1 at 0.6757 0.0617 0.5471; neighbours 1 Sb at 1.92 Å, 1 Er at 2.28 Å, 2 K at 2.68–2.82 Å
O ×1 at 0.9359 0.3553 0.7681; neighbours 1 O at 1.51 Å, 1 Er at 2.17 Å, 2 K at 2.56 Å
O ×1 at 0.1361 0.6495 0.1547; neighbours 1 Sb at 1.88 Å, 1 Er at 2.30 Å, 2 K at 2.73–3.00 Å
O ×1 at 0.3167 0.9621 0.3271; neighbours 1 Sb at 2.03 Å, 1 Er at 2.34 Å, 3 K at 2.81–3.45 Å
O ×1 at 0.2508 0.2037 0.4814; neighbours 1 Sb at 2.05 Å, 2 Er at 2.44–2.46 Å, 1 K at 2.88 Å
O ×1 at 0.9907 0.2976 0.2811; neighbours 1 O at 1.52 Å, 2 Er at 2.35–2.43 Å, 1 Sb at 2.45 Å, 2 K at 2.84–3.46 Å
O ×1 at 0.8226 0.2652 0.7021; neighbours 1 O at 1.51 Å, 2 Er at 2.28–2.33 Å, 4 K at 2.74–3.19 Å
O ×1 at 0.2801 0.4006 0.8742; neighbours 1 Sb at 1.83 Å, 4 K at 2.60–3.16 Å
O ×1 at 0.6486 0.1158 0.2173; neighbours 1 Sb at 1.98 Å, 4 K at 2.69–3.52 Å
O ×1 at 0.0974 0.7038 0.5142; neighbours 2 Er at 2.24 Å, 1 K at 2.68 Å
Volume 172.7 Å³ per formula unit, formation energy −1.688 eV/atom

### KErSe2O8
Space group Pna2_1 (No. 33), 96 atoms in the conventional cell
Cell: a = 27.064 Å, b = 5.582 Å, c = 8.847 Å
K ×4 at 0.0814 0.7557 0.3412; neighbours 11 O at 2.64–3.44 Å
K ×4 at 0.1675 0.2843 0.9984; neighbours 10 O at 2.57–3.46 Å
Er ×4 at 0.4460 0.2754 0.3725; neighbours 8 O at 2.27–2.53 Å
Er ×4 at 0.1978 0.3304 0.4593; neighbours 8 O at 2.24–2.61 Å
Se ×4 at 0.2066 0.7937 0.2594; neighbours 4 O at 1.62–1.65 Å
Se ×4 at 0.0673 0.2650 0.5992; neighbours 4 O at 1.63 Å
Se ×4 at 0.3175 0.3169 0.2288; neighbours 4 O at 1.63 Å
Se ×4 at 0.0446 0.2377 0.0737; neighbours 4 O at 1.62–1.65 Å
O ×4 at 0.3180 0.5897 0.1619; neighbours 1 Se at 1.63 Å, 1 Er at 2.28 Å, 1 K at 3.19 Å
O ×4 at 0.0788 0.4508 0.7367; neighbours 1 Se at 1.63 Å, 1 Er at 2.28 Å, 1 K at 3.46 Å
O ×4 at 0.0110 0.3132 0.5407; neighbours 1 Se at 1.63 Å, 1 Er at 2.36 Å
O ×4 at 0.3338 0.1308 0.0963; neighbours 1 Se at 1.63 Å, 1 Er at 2.24 Å, 1 K at 3.29 Å
O ×4 at 0.2442 0.7272 0.3963; neighbours 1 Se at 1.63 Å, 1 K at 2.57 Å, 1 Er at 2.61 Å
O ×4 at 0.0166 0.2576 0.2351; neighbours 1 Se at 1.62 Å, 1 Er at 2.27 Å, 2 K at 3.42–3.44 Å
O ×4 at 0.2696 0.3386 0.5933; neighbours 1 Se at 1.62 Å, 1 Er at 2.28 Å, 1 K at 3.13 Å
O ×4 at 0.2620 0.2461 0.2862; neighbours 1 Se at 1.63 Å, 1 Er at 2.36 Å
O ×4 at 0.1064 0.3019 0.4606; neighbours 1 Se at 1.63 Å, 1 Er at 2.48 Å, 2 K at 2.83–3.30 Å
O ×4 at 0.3564 0.2998 0.3695; neighbours 1 Se at 1.63 Å, 1 Er at 2.43 Å, 2 K at 3.01–3.16 Å
O ×4 at 0.1700 0.5577 0.2526; neighbours 1 Se at 1.65 Å, 1 Er at 2.35 Å, 2 K at 2.72–2.75 Å
O ×4 at 0.0770 0.4821 0.0490; neighbours 1 Se at 1.64 Å, 1 Er at 2.35 Å, 2 K at 2.72–3.00 Å
O ×4 at 0.4275 0.4893 0.1602; neighbours 1 Se at 1.64 Å, 1 Er at 2.28 Å, 1 K at 3.12 Å
O ×4 at 0.0832 0.0095 0.0771; neighbours 1 Se at 1.65 Å, 1 Er at 2.37 Å, 2 K at 2.73–2.84 Å
O ×4 at 0.4895 0.6680 0.4273; neighbours 1 Se at 1.64 Å, 1 Er at 2.53 Å, 1 K at 2.64 Å
O ×4 at 0.1723 0.0253 0.3035; neighbours 1 Se at 1.64 Å, 1 Er at 2.30 Å, 2 K at 2.90–3.07 Å
Volume 167.1 Å³ per formula unit, formation energy −1.827 eV/atom

### KErP2S7
Space group P2_1/c (No. 14), 44 atoms in the conventional cell
Cell: a = 9.431 Å, b = 12.150 Å, c = 8.892 Å, β = 90.06 °
K ×4 at 0.6105 0.6925 0.1301; neighbours 9 S at 3.20–3.87 Å
Er ×4 at 0.8561 0.3576 0.1048; neighbours 8 S at 2.74–3.05 Å
P ×4 at 0.7227 0.3968 0.4751; neighbours 4 S at 2.00–2.12 Å
P ×4 at 0.1796 0.4635 0.1997; neighbours 4 S at 2.01–2.11 Å
S ×4 at 0.6271 0.2897 0.6142; neighbours 1 P at 2.01 Å, 1 Er at 2.81 Å, 2 K at 3.20–3.34 Å
S ×4 at 0.9978 0.0561 0.3207; neighbours 1 P at 2.02 Å, 2 Er at 2.86–3.05 Å
S ×4 at 0.6265 0.0553 0.7856; neighbours 1 P at 2.00 Å, 1 Er at 2.90 Å, 2 K at 3.32–3.87 Å
S ×4 at 0.9079 0.1764 0.9178; neighbours 1 P at 2.03 Å, 2 Er at 2.80–2.86 Å
S ×4 at 0.1457 0.1959 0.6442; neighbours 1 P at 2.02 Å, 1 Er at 2.83 Å, 2 K at 3.34–3.35 Å
S ×4 at 0.7561 0.5533 0.5740; neighbours 2 P at 2.11 Å, 1 K at 3.42 Å
S ×4 at 0.6675 0.4708 0.9287; neighbours 1 P at 2.01 Å, 1 Er at 2.74 Å, 2 K at 3.28–3.33 Å
Volume 254.7 Å³ per formula unit, formation energy −1.067 eV/atom

# Crystal structures (±1.2 kcal/mol per atom)

K3Er7S12
Space group Pmn2_1 (No. 31), 44 atoms in the conventional cell
Cell: a = 3.935 Å, b = 11.777 Å, c = 24.482 Å
K ×2 at 0.0000 0.0511 0.1309
K ×2 at 0.0000 0.4433 0.8608
K ×2 at 0.0000 0.3104 0.4717
Er ×2 at 0.0000 0.8113 0.8203
Er ×2 at 0.0000 0.6949 0.1782
Er ×2 at 0.5000 0.7432 0.4991
Er ×2 at 0.0000 0.9785 0.4231
Er ×2 at 0.0000 0.5180 0.5809
Er ×2 at 0.0000 0.1437 0.7888
Er ×2 at 0.0000 0.3561 0.2116
S ×2 at 0.0000 0.0199 0.3089
S ×2 at 0.0000 0.4781 0.6930
S ×2 at 0.0000 0.1526 0.6787
S ×2 at 0.0000 0.3438 0.3236
S ×2 at 0.0000 0.8936 0.5227
S ×2 at 0.0000 0.5875 0.4768
S ×2 at 0.0000 0.8659 0.9266
S ×2 at 0.0000 0.6371 0.0725
S ×2 at 0.0000 0.7939 0.7125
S ×2 at 0.0000 0.7063 0.2868
S ×2 at 0.0000 0.1715 0.8982
S ×2 at 0.0000 0.3309 0.1024
Volume 567.3 Å³ per formula unit, formation energy -1150 kcal/mol

KErTe2
Space group R-3m (No. 166), 12 atoms in the conventional cell
Cell: a = 4.415 Å, c = 24.247 Å
K ×3 at 0.3333 0.6667 0.1667
Er ×3 at 0.0000 0.0000 0.0000
Te ×6 at 0.0000 0.0000 0.2637
Volume 136.5 Å³ per formula unit, formation energy -151 kcal/mol

LaEr3
Space group I4/mmm (No. 139), 8 atoms in the conventional cell
Cell: a = 5.037 Å, c = 9.976 Å
La ×2 at 0.5000 0.5000 0.5000
Er ×4 at 0.5000 0.0000 0.7500
Er ×2 at 0.0000 0.0000 0.5000
Volume 126.5 Å³ per formula unit, formation energy 5 kcal/mol